## Relaxed crystal structures (calculated, ±3 kJ/mol per atom)

Hg3SeO6
Space group P1 (No. 1), 30 atoms in the conventional cell
Cell: a = 7.041 Å, b = 7.123 Å, c = 10.298 Å, α = 92.80 °, β = 91.90 °, γ = 115.58 °
Hg ×1 at 0.3193 0.3334 0.3711; neighbours 4 O at 2.02–2.77 Å
Hg ×1 at 0.2686 0.5035 0.0381; neighbours 6 O at 2.17–2.46 Å
Hg ×1 at 0.0308 0.6442 0.6819; neighbours 3 O at 2.02–2.64 Å
Hg ×1 at 0.3177 0.8193 0.3633; neighbours 5 O at 2.07–2.79 Å
Hg ×1 at 0.5201 0.6472 0.6891; neighbours 5 O at 2.03–2.77 Å
Hg ×1 at 0.5774 0.1529 0.6201; neighbours 5 O at 2.15–2.74 Å
Hg ×1 at 0.7324 0.9993 0.9814; neighbours 6 O at 2.10–2.63 Å
Hg ×1 at 0.8328 0.3732 0.2205; neighbours 6 O at 2.06–2.69 Å
Hg ×1 at 0.7376 0.5019 0.9523; neighbours 5 O at 2.08–2.70 Å
Se ×1 at 0.0396 0.1784 0.7031; neighbours 3 O at 1.68–1.74 Å
Se ×1 at 0.2318 0.9994 0.0140; neighbours 4 O at 1.64–1.65 Å
Se ×1 at 0.8400 0.9841 0.3649; neighbours 3 O at 1.64–1.87 Å
O ×1 at 0.1752 0.3862 0.8088; neighbours 1 Se at 1.69 Å, 2 Hg at 2.44–2.72 Å
O ×1 at 0.2306 0.5242 0.2741; neighbours 4 Hg at 2.02–2.56 Å
O ×1 at 0.2470 0.8208 0.1022; neighbours 1 Se at 1.64 Å, 2 Hg at 2.39–2.72 Å
O ×1 at 0.3352 0.7890 0.6378; neighbours 3 Hg at 2.02–2.43 Å
O ×1 at 0.5641 0.6746 0.9486; neighbours 4 Hg at 2.08–2.67 Å
O ×1 at 0.6687 0.8740 0.4739; neighbours 1 Se at 1.64 Å, 3 Hg at 2.55–2.77 Å
O ×1 at 0.4444 0.1137 0.9333; neighbours 1 Se at 1.64 Å, 2 Hg at 2.53–2.63 Å
O ×1 at 0.3564 0.1010 0.4581; neighbours 3 Hg at 2.03–2.15 Å
O ×1 at 0.7838 0.0890 0.7548; neighbours 1 Se at 1.74 Å, 2 Hg at 2.18–2.45 Å
O ×1 at 0.6935 0.9848 0.2343; neighbours 1 Se at 1.67 Å, 2 Hg at 2.52–2.63 Å
O ×1 at 0.0138 0.2944 0.5703; neighbours 1 Se at 1.68 Å, 1 Hg at 2.64 Å
O ×1 at 0.8956 0.3352 0.0299; neighbours 4 Hg at 2.06–2.37 Å
O ×1 at 0.7147 0.5016 0.7185; neighbours 4 Hg at 2.07–2.41 Å
O ×1 at 0.2050 0.1724 0.1153; neighbours 1 Se at 1.65 Å, 2 Hg at 2.39–2.77 Å
O ×1 at 0.7401 0.4420 0.3969; neighbours 1 O at 1.42 Å, 2 Hg at 2.06–2.72 Å
O ×1 at 0.8871 0.7557 0.3065; neighbours 1 O at 1.46 Å, 1 Se at 1.87 Å, 1 Hg at 2.68 Å
O ×1 at 0.8956 0.6503 0.4229; neighbours 2 O at 1.42–1.46 Å, 2 Hg at 2.69–2.79 Å
O ×1 at 0.0234 0.8913 0.9117; neighbours 1 Se at 1.64 Å, 2 Hg at 2.59–2.70 Å
Volume 154.8 Å³ per formula unit, formation energy -487 kJ/mol

Hg5Se2O8
Space group C2/c (No. 15), 120 atoms in the conventional cell
Cell: a = 17.424 Å, b = 6.168 Å, c = 18.726 Å, β = 90.82 °
Hg ×8 at 0.4816 0.3005 0.4969; neighbours 4 O at 2.21–2.70 Å, 1 Hg at 2.55 Å
Hg ×8 at 0.3268 0.6075 0.4639; neighbours 2 O at 2.15–2.70 Å, 1 Hg at 2.54 Å
Hg ×8 at 0.4320 0.4964 0.2255; neighbours 3 O at 2.18–2.68 Å, 1 Hg at 2.53 Å
Hg ×8 at 0.2749 0.4153 0.5732; neighbours 3 O at 2.25–2.52 Å, 1 Hg at 2.54 Å
Hg ×8 at 0.2514 0.7650 0.2530; neighbours 6 O at 2.06–2.77 Å
Se ×8 at 0.4045 0.0060 0.3718; neighbours 3 O at 1.70–1.72 Å
Se ×8 at 0.1145 0.5040 0.3584; neighbours 4 O at 1.63–1.65 Å
O ×8 at 0.0610 0.2922 0.3771; neighbours 1 Se at 1.65 Å, 2 Hg at 2.55–2.65 Å
O ×8 at 0.4253 0.9968 0.4619; neighbours 1 Se at 1.72 Å, 2 Hg at 2.21–2.56 Å
O ×8 at 0.1247 0.5217 0.2713; neighbours 1 Se at 1.65 Å, 2 Hg at 2.69–2.72 Å
O ×8 at 0.1909 0.0170 0.2973; neighbours 4 Hg at 2.06–2.52 Å
O ×8 at 0.0770 0.7301 0.3871; neighbours 1 Se at 1.63 Å, 2 Hg at 2.68–2.70 Å
O ×8 at 0.3563 0.7640 0.3657; neighbours 1 Se at 1.71 Å, 2 Hg at 2.15–2.77 Å
O ×8 at 0.3320 0.1898 0.3704; neighbours 1 Se at 1.70 Å, 2 Hg at 2.25–2.75 Å
O ×8 at 0.2015 0.4624 0.3922; neighbours 1 Se at 1.65 Å, 2 Hg at 2.45–2.70 Å
Volume 251.5 Å³ per formula unit, formation energy -953 kJ/mol

HgSeO3
Space group P2_1/c (No. 14), 20 atoms in the conventional cell
Cell: a = 4.732 Å, b = 9.012 Å, c = 7.098 Å, β = 91.77 °
Hg ×4 at 0.7236 0.6787 0.4732; neighbours 6 O at 2.18–2.57 Å
Se ×4 at 0.7494 0.0655 0.3176; neighbours 3 O at 1.70–1.72 Å
O ×4 at 0.7908 0.1311 0.0963; neighbours 1 Se at 1.70 Å, 2 Hg at 2.40–2.51 Å
O ×4 at 0.7765 0.8793 0.2699; neighbours 1 Se at 1.72 Å, 2 Hg at 2.18–2.33 Å
O ×4 at 0.6052 0.9076 0.6726; neighbours 1 Se at 1.70 Å, 2 Hg at 2.32–2.57 Å
Volume 75.6 Å³ per formula unit, formation energy -377 kJ/mol